# Relaxed crystal structures (calculated, ±0.03 eV/atom)

Li2VSiO4
Space group Pc (No. 7), 16 atoms in the conventional cell
Cell: a = 4.636 Å, b = 5.746 Å, c = 7.723 Å, β = 126.51 °
Li ×2 at 0.5096 0.8536 0.9966; neighbours 4 O at 1.86–2.08 Å
Li ×2 at 0.7682 0.6989 0.7574; neighbours 4 O at 1.87–2.19 Å
V ×2 at 0.2793 0.3514 0.7379; neighbours 5 O at 2.03–2.50 Å
Si ×2 at 0.9929 0.1651 0.0014; neighbours 4 O at 1.62–1.67 Å
O ×2 at 0.8602 0.3227 0.7847; neighbours 1 Si at 1.67 Å, 2 Li at 2.08–2.19 Å, 2 V at 2.18–2.50 Å
O ×2 at 0.3145 0.7008 0.7198; neighbours 1 Si at 1.63 Å, 2 Li at 1.94–1.96 Å, 1 V at 2.03 Å
O ×2 at 0.6429 0.8391 0.5023; neighbours 1 Si at 1.63 Å, 2 Li at 1.86 Å, 1 V at 2.03 Å
O ×2 at 0.1010 0.1023 0.4985; neighbours 1 Si at 1.62 Å, 2 Li at 1.92 Å, 1 V at 2.08 Å
Volume 82.7 Å³ per formula unit, formation energy −2.553 eV/atom

Li3VSiO5
Space group Pna2_1 (No. 33), 40 atoms in the conventional cell
Cell: a = 5.447 Å, b = 15.681 Å, c = 4.788 Å
Li ×4 at 0.6599 0.0905 0.0027; neighbours 4 O at 1.91–2.02 Å
Li ×4 at 0.3354 0.4926 0.5065; neighbours 4 O at 1.94–2.02 Å
Li ×4 at 0.3140 0.3054 0.5081; neighbours 4 O at 1.88–2.07 Å
V ×4 at 0.1606 0.1969 0.0092; neighbours 4 O at 1.87–1.96 Å
Si ×4 at 0.1684 0.5960 0.0044; neighbours 4 O at 1.60–1.68 Å
O ×4 at 0.3266 0.2978 0.0939; neighbours 2 V at 1.87 Å, 2 Li at 1.99–2.02 Å
O ×4 at 0.3873 0.8986 0.1040; neighbours 1 Si at 1.61 Å, 3 Li at 1.88–1.96 Å
O ×4 at 0.3174 0.5138 0.1070; neighbours 1 Si at 1.60 Å, 3 Li at 1.91–1.95 Å
O ×4 at 0.3174 0.6851 0.1020; neighbours 1 Si at 1.68 Å, 1 V at 1.96 Å, 2 Li at 2.06 Å
O ×4 at 0.3206 0.1002 0.1573; neighbours 1 Si at 1.66 Å, 1 V at 1.89 Å, 2 Li at 2.00–2.02 Å
Volume 102.2 Å³ per formula unit, formation energy −2.652 eV/atom

LiZn2V2Si2O10
Space group P-1 (No. 2), 17 atoms in the conventional cell
Cell: a = 5.217 Å, b = 5.367 Å, c = 7.076 Å, α = 106.61 °, β = 106.02 °, γ = 97.58 °
Li ×1 at 0.0000 0.0000 0.5000; neighbours 6 O at 2.01–2.15 Å
V ×1 at 0.5000 0.0000 0.5000; neighbours 6 O at 1.82–2.05 Å
V ×1 at 0.5000 0.0000 0.0000; neighbours 6 O at 1.95–2.07 Å
Zn ×2 at 0.2585 0.3962 0.8194; neighbours 5 O at 1.99–2.11 Å
Si ×2 at 0.8291 0.6233 0.7478; neighbours 4 O at 1.61–1.64 Å
O ×2 at 0.6304 0.6537 0.8931; neighbours 1 Si at 1.64 Å, 2 Zn at 2.06 Å, 1 V at 2.07 Å
O ×2 at 0.7402 0.7629 0.5746; neighbours 1 Si at 1.61 Å, 1 V at 1.98 Å, 1 Li at 2.01 Å
O ×2 at 0.1628 0.6893 0.3506; neighbours 1 Si at 1.63 Å, 1 V at 2.05 Å, 1 Zn at 2.11 Å, 1 Li at 2.12 Å
O ×2 at 0.8559 0.2491 0.0996; neighbours 1 Si at 1.62 Å, 1 V at 1.95 Å, 1 Zn at 2.04 Å
O ×2 at 0.6064 0.9330 0.2700; neighbours 2 V at 1.82–1.99 Å, 1 Zn at 1.99 Å, 1 Li at 2.15 Å
Volume 177.7 Å³ per formula unit, formation energy −2.541 eV/atom

LiZn2V2Si2O10
Space group P1 (No. 1), 17 atoms in the conventional cell
Cell: a = 5.250 Å, b = 5.447 Å, c = 7.057 Å, α = 107.39 °, β = 109.03 °, γ = 96.47 °
Li ×1 at 0.9993 0.9265 0.1925; neighbours 5 O at 1.96–2.17 Å
V ×1 at 0.5325 0.0008 0.4961; neighbours 6 O at 1.94–2.06 Å
V ×1 at 0.4714 0.9933 0.9892; neighbours 6 O at 1.75–2.09 Å
Zn ×1 at 0.2470 0.3482 0.7302; neighbours 4 O at 1.95–2.09 Å
Zn ×1 at 0.7337 0.5817 0.2603; neighbours 5 O at 1.97–2.21 Å
Si ×1 at 0.8170 0.6245 0.7525; neighbours 4 O at 1.61–1.65 Å
Si ×1 at 0.1779 0.3894 0.2498; neighbours 4 O at 1.62–1.64 Å
O ×1 at 0.5847 0.6447 0.8622; neighbours 1 Si at 1.64 Å, 1 Zn at 2.00 Å, 1 V at 2.09 Å
O ×1 at 0.7417 0.7278 0.5540; neighbours 1 Si at 1.61 Å, 1 Zn at 1.97 Å, 1 V at 2.01 Å
O ×1 at 0.3634 0.3273 0.1036; neighbours 1 Si at 1.63 Å, 1 V at 1.98 Å, 1 Zn at 2.00 Å
O ×1 at 0.2761 0.2500 0.4287; neighbours 1 Si at 1.64 Å, 1 Li at 2.02 Å, 1 V at 2.06 Å, 1 Zn at 2.09 Å
O ×1 at 0.1836 0.7025 0.3385; neighbours 1 Si at 1.62 Å, 1 Li at 1.96 Å, 1 V at 2.04 Å, 1 Zn at 2.21 Å
O ×1 at 0.8523 0.2541 0.1137; neighbours 1 Si at 1.62 Å, 1 Zn at 2.05 Å, 1 V at 2.06 Å, 1 Li at 2.17 Å
O ×1 at 0.8532 0.3192 0.6692; neighbours 1 Si at 1.65 Å, 1 Zn at 1.95 Å, 1 V at 2.02 Å
O ×1 at 0.1120 0.7988 0.9387; neighbours 1 Si at 1.62 Å, 1 V at 1.92 Å, 1 Li at 2.02 Å
O ×1 at 0.6293 0.9221 0.2450; neighbours 2 V at 1.90–1.94 Å, 1 Zn at 2.01 Å, 1 Li at 2.09 Å
O ×1 at 0.4191 0.0406 0.7466; neighbours 2 V at 1.75–2.00 Å, 1 Zn at 2.01 Å
Volume 177.1 Å³ per formula unit, formation energy −2.536 eV/atom

Li2WSi2O7
Space group P-1 (No. 2), 24 atoms in the conventional cell
Cell: a = 5.297 Å, b = 6.082 Å, c = 8.577 Å, α = 70.98 °, β = 87.08 °, γ = 85.16 °
Li ×2 at 0.3032 0.9443 0.1475; neighbours 4 O at 1.94–2.18 Å
Li ×2 at 0.2287 0.8045 0.5310; neighbours 4 O at 2.03–2.16 Å
Si ×2 at 0.6973 0.7317 0.3429; neighbours 4 O at 1.60–1.66 Å
Si ×2 at 0.2076 0.7978 0.8716; neighbours 4 O at 1.60–1.65 Å
W ×2 at 0.7591 0.5774 0.7206; neighbours 6 O at 1.97–2.13 Å
O ×2 at 0.6001 0.3226 0.6419; neighbours 1 Si at 1.63 Å, 2 Li at 2.03–2.05 Å, 1 W at 2.13 Å
O ×2 at 0.1021 0.4791 0.6573; neighbours 1 Si at 1.60 Å, 1 W at 1.97 Å, 1 Li at 2.07 Å
O ×2 at 0.7663 0.3186 0.9325; neighbours 1 Si at 1.60 Å, 1 W at 1.98 Å, 1 Li at 2.00 Å
O ×2 at 0.7151 0.9331 0.1588; neighbours 2 Si at 1.65 Å, 1 Li at 2.18 Å
O ×2 at 0.7607 0.8328 0.4908; neighbours 1 Si at 1.64 Å, 1 W at 2.07 Å, 1 Li at 2.16 Å
O ×2 at 0.4164 0.7003 0.7639; neighbours 1 Si at 1.60 Å, 1 W at 1.97 Å, 1 Li at 2.16 Å
O ×2 at 0.9238 0.8148 0.8066; neighbours 1 Si at 1.61 Å, 1 Li at 1.94 Å, 1 W at 2.09 Å
Volume 130.1 Å³ per formula unit, formation energy −2.595 eV/atom

LiYSiO4
Space group P2_1/c (No. 14), 28 atoms in the conventional cell
Cell: a = 5.385 Å, b = 6.152 Å, c = 10.791 Å, β = 113.53 °
Li ×4 at 0.0800 0.6338 0.4309; neighbours 4 O at 1.91–2.06 Å
Y ×4 at 0.5527 0.6179 0.8479; neighbours 7 O at 2.27–2.40 Å
Si ×4 at 0.0947 0.1517 0.3587; neighbours 4 O at 1.62–1.65 Å
O ×4 at 0.7687 0.3597 0.7765; neighbours 1 Si at 1.62 Å, 2 Y at 2.27 Å
O ×4 at 0.8149 0.6628 0.5250; neighbours 1 Si at 1.62 Å, 2 Li at 1.91–2.06 Å, 1 Y at 2.30 Å
O ×4 at 0.2397 0.3388 0.7516; neighbours 1 Si at 1.63 Å, 1 Li at 2.04 Å, 2 Y at 2.28–2.34 Å
O ×4 at 0.7743 0.0713 0.5552; neighbours 1 Si at 1.65 Å, 1 Li at 1.96 Å, 2 Y at 2.38–2.40 Å
Volume 81.9 Å³ per formula unit, formation energy −3.403 eV/atom

LiSr4Sm2Ta2O12
Space group P1 (No. 1), 21 atoms in the conventional cell
Cell: a = 5.738 Å, b = 6.131 Å, c = 8.337 Å, α = 88.48 °, β = 89.72 °, γ = 89.30 °
Sr ×1 at 0.9662 0.5505 0.2490; neighbours 9 O at 2.47–3.23 Å
Sr ×1 at 0.0243 0.4420 0.7476; neighbours 8 O at 2.45–3.11 Å
Sr ×1 at 0.5256 0.0990 0.2677; neighbours 8 O at 2.52–3.07 Å
Sr ×1 at 0.4820 0.9384 0.7558; neighbours 9 O at 2.46–3.39 Å
Li ×1 at 0.3635 0.7637 0.1453; neighbours 4 O at 1.92–2.08 Å
Sm ×1 at 0.0042 0.0012 0.4983; neighbours 6 O at 2.29–2.37 Å
Sm ×1 at 0.5112 0.4584 0.9773; neighbours 6 O at 2.29–2.59 Å
Ta ×1 at 0.9869 0.9902 0.0004; neighbours 6 O at 1.96–2.09 Å
Ta ×1 at 0.5010 0.5163 0.4989; neighbours 6 O at 1.95–2.05 Å
O ×1 at 0.1208 0.9435 0.2322; neighbours 1 Li at 1.92 Å, 1 Ta at 2.09 Å, 1 Sm at 2.35 Å, 2 Sr at 2.54–2.58 Å
O ×1 at 0.8998 0.0323 0.7718; neighbours 1 Ta at 1.98 Å, 1 Sm at 2.37 Å, 3 Sr at 2.48–3.39 Å
O ×1 at 0.4081 0.4967 0.2673; neighbours 1 Li at 1.92 Å, 1 Ta at 2.01 Å, 1 Sm at 2.50 Å, 3 Sr at 2.52–3.23 Å
O ×1 at 0.6132 0.5448 0.7177; neighbours 1 Ta at 1.95 Å, 1 Sm at 2.29 Å, 2 Sr at 2.45–2.55 Å
O ×1 at 0.8313 0.2577 0.0725; neighbours 1 Ta at 1.96 Å, 1 Sm at 2.33 Å, 3 Sr at 2.48–3.11 Å
O ×1 at 0.1717 0.7128 0.9607; neighbours 1 Li at 1.93 Å, 1 Ta at 2.03 Å, 1 Sm at 2.48 Å, 3 Sr at 2.61–2.83 Å
O ×1 at 0.6855 0.7843 0.4399; neighbours 1 Ta at 2.01 Å, 1 Sm at 2.33 Å, 3 Sr at 2.54–3.04 Å
O ×1 at 0.3139 0.2394 0.5475; neighbours 1 Ta at 2.05 Å, 1 Sm at 2.36 Å, 3 Sr at 2.67–2.78 Å
O ×1 at 0.6968 0.8240 0.0558; neighbours 1 Ta at 2.01 Å, 1 Li at 2.08 Å, 1 Sm at 2.59 Å, 3 Sr at 2.65–2.86 Å
O ×1 at 0.2684 0.1642 0.9476; neighbours 1 Ta at 1.99 Å, 1 Sm at 2.31 Å, 3 Sr at 2.46–3.07 Å
O ×1 at 0.7753 0.3156 0.4542; neighbours 1 Ta at 2.03 Å, 1 Sm at 2.34 Å, 3 Sr at 2.47–2.96 Å
O ×1 at 0.2254 0.6957 0.5567; neighbours 1 Ta at 1.98 Å, 1 Sm at 2.29 Å, 3 Sr at 2.49–3.13 Å
Volume 293.2 Å³ per formula unit, formation energy −3.221 eV/atom

LiSr4Sm2Ta2O12
Space group P1 (No. 1), 21 atoms in the conventional cell
Cell: a = 5.667 Å, b = 6.213 Å, c = 8.304 Å, α = 90.74 °, β = 90.42 °, γ = 90.23 °
Sr ×1 at 0.9898 0.5611 0.2579; neighbours 9 O at 2.45–3.29 Å
Sr ×1 at 0.0357 0.3874 0.7441; neighbours 8 O at 2.36–2.97 Å
Sr ×1 at 0.5297 0.0738 0.2502; neighbours 8 O at 2.42–2.97 Å
Sr ×1 at 0.4837 0.9550 0.7478; neighbours 9 O at 2.46–3.29 Å
Li ×1 at 0.9569 0.7535 0.7338; neighbours 4 O at 1.75–2.11 Å
Sm ×1 at 0.0161 0.0178 0.4802; neighbours 6 O at 2.31–2.50 Å
Sm ×1 at 0.5059 0.5141 0.9973; neighbours 6 O at 2.31–2.42 Å
Ta ×1 at 0.0068 0.0024 0.0063; neighbours 6 O at 1.92–2.08 Å
Ta ×1 at 0.5120 0.5174 0.5030; neighbours 6 O at 1.98–2.08 Å
O ×1 at 0.1282 0.9462 0.2181; neighbours 1 Ta at 1.92 Å, 1 Sm at 2.31 Å, 2 Sr at 2.42–2.54 Å
O ×1 at 0.9099 0.0278 0.7707; neighbours 1 Li at 1.75 Å, 1 Ta at 2.04 Å, 3 Sr at 2.36–3.29 Å, 1 Sm at 2.49 Å
O ×1 at 0.4171 0.4754 0.2708; neighbours 1 Ta at 2.01 Å, 1 Sm at 2.35 Å, 3 Sr at 2.48–3.29 Å
O ×1 at 0.6435 0.5677 0.7349; neighbours 1 Ta at 2.08 Å, 1 Li at 2.11 Å, 1 Sm at 2.35 Å, 2 Sr at 2.49–2.58 Å
O ×1 at 0.8235 0.2688 0.0569; neighbours 1 Ta at 2.00 Å, 1 Sm at 2.42 Å, 3 Sr at 2.62–2.97 Å
O ×1 at 0.1734 0.7247 0.9239; neighbours 1 Li at 2.00 Å, 1 Ta at 2.08 Å, 1 Sm at 2.38 Å, 3 Sr at 2.67–3.15 Å
O ×1 at 0.6778 0.7867 0.4464; neighbours 1 Ta at 1.98 Å, 1 Sm at 2.40 Å, 3 Sr at 2.57–2.92 Å
O ×1 at 0.3448 0.2433 0.5610; neighbours 1 Ta at 2.01 Å, 1 Sm at 2.41 Å, 3 Sr at 2.49–2.97 Å
O ×1 at 0.7241 0.8222 0.0512; neighbours 1 Ta at 1.99 Å, 1 Sm at 2.31 Å, 3 Sr at 2.52–2.98 Å
O ×1 at 0.2869 0.1903 0.9563; neighbours 1 Ta at 2.02 Å, 1 Sm at 2.38 Å, 3 Sr at 2.52–2.89 Å
O ×1 at 0.7935 0.3380 0.4586; neighbours 1 Ta at 1.98 Å, 1 Sm at 2.37 Å, 3 Sr at 2.45–2.79 Å
O ×1 at 0.2178 0.6805 0.5649; neighbours 1 Ta at 2.02 Å, 1 Li at 2.09 Å, 1 Sm at 2.50 Å, 3 Sr at 2.58–2.94 Å
Volume 292.4 Å³ per formula unit, formation energy −3.213 eV/atom